# Relaxed crystal structures (computed, ±0.7 kcal/mol per atom)

Cs4LiPb4O6
Space group C2 (No. 5), 30 atoms in the conventional cell
Cell: a = 12.631 Å, b = 9.010 Å, c = 8.428 Å, β = 130.08 °
Cs ×4 at 0.2845 0.7510 0.7844
Cs ×4 at 0.2572 0.2829 0.7522
Li ×2 at 0.5000 0.2032 0.5000
Pb ×4 at 0.5242 0.0199 0.7889
Pb ×4 at 0.9770 0.0027 0.2369
O ×4 at 0.0041 0.7619 0.7133
O ×2 at 0.5000 0.9982 0.5000
O ×2 at 0.0000 0.0090 0.0000
O ×4 at 0.7517 0.0139 0.0169
Volume 366.9 Å³ per formula unit, formation energy -445 kcal/mol

Cs4LiPb4O6
Space group C2 (No. 5), 30 atoms in the conventional cell
Cell: a = 13.216 Å, b = 8.348 Å, c = 8.930 Å, β = 131.91 °
Cs ×4 at 0.2673 0.7430 0.7736
Cs ×4 at 0.2035 0.2568 0.7081
Li ×2 at 0.0000 0.7206 0.0000
Pb ×4 at 0.4755 0.4924 0.7310
Pb ×4 at 0.0316 0.5097 0.2846
O ×4 at 0.5025 0.7514 0.7644
O ×2 at 0.0000 0.9344 0.0000
O ×2 at 0.0000 0.5220 0.5000
O ×4 at 0.2551 0.4958 0.5069
Volume 366.6 Å³ per formula unit, formation energy -419 kcal/mol

CsLiSO4
Space group P2_1/c (No. 14), 28 atoms in the conventional cell
Cell: a = 5.396 Å, b = 8.832 Å, c = 10.725 Å, β = 119.91 °
Cs ×4 at 0.9633 0.4995 0.7203
Li ×4 at 0.3399 0.8213 0.5848
S ×4 at 0.6744 0.7021 0.9190
O ×4 at 0.4709 0.7605 0.9615
O ×4 at 0.6633 0.9638 0.4139
O ×4 at 0.9654 0.7470 0.5250
O ×4 at 0.6005 0.7382 0.2766
Volume 110.8 Å³ per formula unit, formation energy -351 kcal/mol

CsLiSO4
Space group Pnma (No. 62), 28 atoms in the conventional cell
Cell: a = 9.856 Å, b = 5.432 Å, c = 12.151 Å
Cs ×4 at 0.9184 0.7500 0.8214
Li ×4 at 0.1165 0.7500 0.5217
S ×4 at 0.2032 0.2500 0.4649
O ×4 at 0.0596 0.2500 0.4285
O ×8 at 0.2717 0.9717 0.0323
O ×4 at 0.2095 0.7500 0.8677
Volume 162.7 Å³ per formula unit, formation energy -332 kcal/mol


# Relaxed crystal structures (±0.05 eV/atom)

Cs4Li2Si6O15
Space group P2_1/m (No. 11), 108 atoms in the conventional cell
Cell: a = 10.937 Å, b = 8.405 Å, c = 18.917 Å, β = 90.28 °
Cs ×2 at 0.9535 0.7500 0.9856
Cs ×2 at 0.0158 0.7500 0.5079
Cs ×2 at 0.4584 0.7500 0.4831
Cs ×2 at 0.7697 0.7500 0.7782
Cs ×2 at 0.7033 0.2500 0.7655
Cs ×2 at 0.2091 0.7500 0.7250
Cs ×2 at 0.7278 0.7500 0.2729
Cs ×2 at 0.5276 0.7500 0.0161
Li ×4 at 0.2660 0.5176 0.0798
Li ×4 at 0.2378 0.0109 0.5709
Si ×4 at 0.0026 0.0631 0.8361
Si ×4 at 0.5061 0.4426 0.3357
Si ×4 at 0.2427 0.9407 0.9134
Si ×4 at 0.2499 0.0586 0.4037
Si ×4 at 0.0146 0.5615 0.3289
Si ×4 at 0.5220 0.0572 0.1719
O ×2 at 0.4764 0.7500 0.8234
O ×4 at 0.3843 0.0051 0.6184
O ×4 at 0.1416 0.0347 0.3444
O ×2 at 0.5015 0.7500 0.6687
O ×4 at 0.9063 0.5180 0.3792
O ×4 at 0.1283 0.5240 0.1354
O ×4 at 0.1077 0.9610 0.8772
O ×4 at 0.6590 0.0016 0.1471
O ×4 at 0.9795 0.5134 0.2471
O ×4 at 0.3736 0.9941 0.3638
O ×4 at 0.7435 0.5304 0.0145
O ×2 at 0.2668 0.2500 0.4121
O ×4 at 0.2268 0.9730 0.4758
O ×4 at 0.4149 0.5097 0.1254
O ×4 at 0.5139 0.9933 0.2539
O ×2 at 0.0521 0.7500 0.3284
O ×2 at 0.7379 0.2500 0.0773
O ×2 at 0.0435 0.2500 0.8427
Volume 434.7 Å³ per formula unit, formation energy -2.926 eV/atom

---

Cs2LiTm2W4O16
Space group P1 (No. 1), 25 atoms in the conventional cell
Cell: a = 7.312 Å, b = 7.419 Å, c = 7.777 Å, α = 63.16 °, β = 88.14 °, γ = 62.32 °
Cs ×1 at 0.2316 0.2069 0.8470
Cs ×1 at 0.7822 0.7697 0.1569
Li ×1 at 0.0005 0.6339 0.5266
Tm ×1 at 0.7476 0.2558 0.2073
Tm ×1 at 0.2467 0.7357 0.7935
W ×1 at 0.7123 0.2921 0.6815
W ×1 at 0.3051 0.7161 0.3161
W ×1 at 0.2992 0.2212 0.3172
W ×1 at 0.6845 0.7959 0.6961
O ×1 at 0.6334 0.0666 0.7345
O ×1 at 0.3793 0.9301 0.2622
O ×1 at 0.2213 0.4404 0.3942
O ×1 at 0.7706 0.5570 0.6148
O ×1 at 0.3797 0.3662 0.0896
O ×1 at 0.6073 0.6387 0.9170
O ×1 at 0.9656 0.1157 0.6504
O ×1 at 0.0382 0.8806 0.3475
O ×1 at 0.5956 0.4544 0.3738
O ×1 at 0.3976 0.5458 0.6196
O ×1 at 0.6266 0.0310 0.4111
O ×1 at 0.3591 0.9727 0.5832
O ×1 at 0.7602 0.2177 0.9371
O ×1 at 0.2357 0.7781 0.0686
O ×1 at 0.0387 0.2966 0.2218
O ×1 at 0.9731 0.6973 0.7491
Volume 324.9 Å³ per formula unit, formation energy -2.621 eV/atom

---

Cs2Li4UO6
Space group P-3m1 (No. 164), 13 atoms in the conventional cell
Cell: a = 6.139 Å, c = 5.752 Å
Cs ×2 at 0.6667 0.3333 0.4239
Li ×3 at 0.5000 0.5000 0.0000
Li ×1 at 0.0000 0.0000 0.5000
U ×1 at 0.0000 0.0000 0.0000
O ×6 at 0.6756 0.8378 0.1990
Volume 187.7 Å³ per formula unit, formation energy -2.354 eV/atom

---

Cs2LiVO4
Space group Cmc2_1 (No. 36), 32 atoms in the conventional cell
Cell: a = 5.986 Å, b = 12.091 Å, c = 8.133 Å
Cs ×4 at 0.5000 0.1062 0.5447
Cs ×4 at 0.5000 0.4315 0.4073
Li ×4 at 0.5000 0.2964 0.8232
V ×4 at 0.0000 0.3023 0.6050
O ×8 at 0.2642 0.1599 0.2112
O ×4 at 0.5000 0.1374 0.9141
O ×4 at 0.0000 0.1630 0.5623
Volume 147.2 Å³ per formula unit, formation energy -2.422 eV/atom

---

CsLiUP2S8
Space group R-3c (No. 167), 234 atoms in the conventional cell
Cell: a = 15.204 Å, c = 28.858 Å
Cs ×6 at 0.3333 0.6667 0.9167
Cs ×12 at 0.3333 0.6667 0.0908
Li ×18 at 0.6337 0.0000 0.2500
U ×18 at 0.3349 0.0000 0.2500
P ×36 at 0.1938 0.3724 0.9962
S ×36 at 0.3326 0.4792 0.0194
S ×36 at 0.2387 0.4218 0.1315
S ×36 at 0.0894 0.4169 0.0033
S ×36 at 0.5239 0.5142 0.0938
Volume 320.9 Å³ per formula unit, formation energy -1.070 eV/atom

---

Cs3LiPb4
Space group Cmcm (No. 63), 32 atoms in the conventional cell
Cell: a = 7.246 Å, b = 16.585 Å, c = 10.557 Å
Cs ×4 at 0.0000 0.2721 0.7500
Cs ×8 at 0.5000 0.3856 0.5478
Li ×4 at 0.0000 0.5000 0.5000
Pb ×8 at 0.7163 0.0324 0.7500
Pb ×8 at 0.5000 0.1640 0.6070
Volume 317.2 Å³ per formula unit, formation energy -0.362 eV/atom